Crystal structures of YbF3 (calculated, ±3 kJ/mol)

1) Pnma, 45.9 Å³ per formula unit, relative energy 0.0 kJ/mol
   Yb: 9 F at 2.23–2.57 Å
   F: 3 Yb at 2.23–2.57 Å
   F: 3 Yb at 2.25–2.27 Å
2) I4/mmm, 40.0 Å³ per formula unit, relative energy 125.5 kJ/mol
   Yb: 12 F at 2.38–2.51 Å
   F: 4 Yb at 2.38 Å
   F: 4 Yb at 2.51 Å
3) Fm-3m, 40.2 Å³ per formula unit, relative energy 134.7 kJ/mol
   Yb: 14 F at 2.35–2.72 Å
   F: 4 Yb at 2.35 Å
   F: 6 Yb at 2.72 Å

* * *

Mixtures of solids and their lowest-energy products at 0 K

YbF3 + SbF3: no products of lower energy found

Ag2Te + Ho2Te3 = 2 HoAgTe2
Formation energies (eV): Ag2Te -0.34; Ho2Te3 -8.24; HoAgTe2 -4.37.
ΔE = 2×(-4.37) − 1×(-0.34) − 1×(-8.24) = -0.16 ± 0.2 eV

ThBr4 + IrBr3: no products of lower energy found

NdF3 + Cr: no products of lower energy found

2 PbO2 + 2 As2O5 = O2 + 2 PbAs2O6
Formation energies (eV): PbO2 -2.81; As2O5 -9.46; O2 0.00; PbAs2O6 -13.25.
ΔE = 1×(0.00) + 2×(-13.25) − 2×(-2.81) − 2×(-9.46) = -1.96 ± 0.4 eV

CuTe + Mn = Cu + MnTe
Formation energies (eV): CuTe -0.26; Mn 0.00; Cu 0.00; MnTe -1.18.
ΔE = 1×(0.00) + 1×(-1.18) − 1×(-0.26) − 1×(0.00) = -0.92 ± 0.12 eV

4 PuF4 + Th = 4 PuF3 + ThF4
Formation energies (eV): PuF4 -18.99; Th 0.00; PuF3 -16.44; ThF4 -21.92.
ΔE = 4×(-16.44) + 1×(-21.92) − 4×(-18.99) − 1×(0.00) = -11.72 ± 0.4 eV

ZnSe + Rb2Se: no products of lower energy found

AuBr3 + Ir = Au + IrBr3
Formation energies (eV): AuBr3 -0.41; Ir 0.00; Au 0.00; IrBr3 -1.48.
ΔE = 1×(0.00) + 1×(-1.48) − 1×(-0.41) − 1×(0.00) = -1.07 ± 0.1 eV

Zr3N4 + PrN: no products of lower energy found

* * *

2 YbF3 + 3 Eu = 2 Yb + 3 EuF2   -82 ± 5 kcal/mol
IrS2 + ZrS2: no products of lower energy found
3 PuF4 + Bi = BiF3 + 3 PuF3   -42 ± 7 kcal/mol
2 RuCl3 + 3 Ba = 2 Ru + 3 BaCl2   -497 ± 5 kcal/mol
CuTe + ZnTe: no products of lower energy found
CeO2 + Pr2O3: no products of lower energy found
HfI4 + TlI3: no products of lower energy found
FeCl2 + BeCl2: no products of lower energy found
HgTe + HfTe2: no products of lower energy found
OsBr4 + ThBr4: no products of lower energy found

* * *

YbF3 + PrF3: no products of lower energy found
NaCl + CoCl2: no products of lower energy found
PmI3 + Hg: no products of lower energy found